# Relaxed crystal structures (calculated, ±0.07 eV per atom)

TbCo2B2
Space group I4/mmm (No. 139), 10 atoms in the conventional cell
Cell: a = 3.555 Å, c = 9.371 Å
Tb ×2 at 0.0000 0.0000 0.0000; neighbours 10 B at 2.88–3.28 Å, 8 Co at 2.94 Å, 4 Tb at 3.56 Å
Co ×4 at 0.0000 0.5000 0.2500; neighbours 4 B at 2.01 Å, 4 Co at 2.51 Å, 4 Tb at 2.94 Å
B ×4 at 0.5000 0.5000 0.1502; neighbours 4 Co at 2.01 Å, 5 Tb at 2.88–3.28 Å
Volume 59.2 Å³ per formula unit, formation energy -2.58 eV per formula unit
Same arrangement of atoms: CeFe2P2

---

TbCo12B6
Space group R-3m (No. 166), 57 atoms in the conventional cell
Cell: a = 9.376 Å, c = 7.385 Å
Tb ×3 at 0.0000 0.0000 0.0000; neighbours 6 B at 3.01 Å, 18 Co at 3.07–3.22 Å
Co ×18 at 0.3676 0.3676 0.5000; neighbours 4 B at 2.02–2.03 Å, 9 Co at 2.46–3.45 Å, 2 Tb at 3.22 Å
Co ×18 at 0.1796 0.0898 0.6342; neighbours 3 B at 2.10 Å, 9 Co at 2.46–2.54 Å, 1 Tb at 3.07 Å
B ×18 at 0.7019 0.8510 0.6192; neighbours 7 Co at 2.02–2.11 Å, 1 Tb at 3.01 Å
Volume 187.4 Å³ per formula unit, formation energy -5.58 eV per formula unit
Same arrangement of atoms: DyCo12B6, ErCo12B6, TmCo12B6, HoCo12B6

---

Th2CoB10
Space group Pbam (No. 55), 26 atoms in the conventional cell
Cell: a = 5.604 Å, b = 11.159 Å, c = 4.168 Å
Th ×4 at 0.3019 0.3653 0.5000; neighbours 20 B at 2.87–3.02 Å, 2 Co at 3.08 Å, 6 Th at 3.74–4.53 Å
Co ×2 at 0.5000 0.0000 0.0000; neighbours 8 B at 2.10–2.14 Å, 4 Th at 3.08 Å
B ×4 at 0.1271 0.0399 0.0000; neighbours 4 B at 1.68–1.78 Å, 1 Co at 2.14 Å, 4 Th at 2.88–2.96 Å
B ×4 at 0.1528 0.1973 0.0000; neighbours 5 B at 1.66–1.76 Å, 4 Th at 2.93–2.95 Å
B ×8 at 0.2011 0.6135 0.3003; neighbours 4 B at 1.66–1.78 Å, 1 Co at 2.11 Å, 4 Th at 2.92–2.95 Å
B ×4 at 0.0349 0.6875 0.0000; neighbours 4 B at 1.66–1.77 Å, 1 Co at 2.10 Å, 4 Th at 2.87–3.02 Å
Volume 130.3 Å³ per formula unit, formation energy -8.07 eV per formula unit

---

Ti2Co21B6
Space group Fm-3m (No. 225), 116 atoms in the conventional cell
Cell: a = 10.443 Å
Ti ×8 at 0.7500 0.2500 0.2500; neighbours 16 Co at 2.40–2.87 Å
Co ×4 at 0.0000 0.0000 0.0000; neighbours 12 Co at 2.51 Å
Co ×32 at 0.8825 0.8825 0.6175; neighbours 3 B at 2.07 Å, 1 Ti at 2.40 Å, 9 Co at 2.45–2.60 Å
Co ×48 at 0.6697 0.1697 0.5000; neighbours 2 B at 2.08 Å, 10 Co at 2.37–2.60 Å, 2 Ti at 2.87 Å
B ×24 at 0.0000 0.0000 0.7252; neighbours 8 Co at 2.07–2.08 Å
Volume 284.7 Å³ per formula unit, formation energy -7.64 eV per formula unit
Same arrangement of atoms: U2Ni21B6, Ta2Ni21B6, Co21B6Ge2, Ni21In2B6

---

Ti3Co20B6
Space group Fm-3m (No. 225), 116 atoms in the conventional cell
Cell: a = 10.477 Å
Ti ×4 at 0.5000 0.0000 0.0000; neighbours 12 Co at 2.54 Å, 6 B at 2.84 Å
Ti ×8 at 0.2500 0.2500 0.2500; neighbours 16 Co at 2.41–2.86 Å
Co ×32 at 0.3829 0.3829 0.1171; neighbours 3 B at 2.09 Å, 1 Ti at 2.41 Å, 9 Co at 2.45–2.59 Å
Co ×48 at 0.1717 0.1717 0.5000; neighbours 2 B at 2.08 Å, 9 Co at 2.32–2.59 Å, 3 Ti at 2.54–2.86 Å
B ×24 at 0.5000 0.5000 0.2288; neighbours 8 Co at 2.08 Å, 1 Ti at 2.84 Å
Volume 287.5 Å³ per formula unit, formation energy -8.83 eV per formula unit
Same arrangement of atoms: Mn3Pd20P6, Mg3Ni20P6, Yb3Pd20P6, Ce3Pd20Ge6

---

TmCo4B
Space group P6/mmm (No. 191), 12 atoms in the conventional cell
Cell: a = 4.979 Å, c = 6.806 Å
Tm ×1 at 0.0000 0.0000 0.0000; neighbours 18 Co at 2.87–3.17 Å, 2 Tm at 3.40 Å
Tm ×1 at 0.0000 0.0000 0.5000; neighbours 6 B at 2.87 Å, 12 Co at 2.88 Å, 2 Tm at 3.40 Å
Co ×2 at 0.6667 0.3333 0.0000; neighbours 9 Co at 2.43–2.87 Å, 3 Tm at 2.87 Å
Co ×6 at 0.5000 0.5000 0.7127; neighbours 2 B at 2.04 Å, 7 Co at 2.43–2.90 Å, 4 Tm at 2.88–3.17 Å
B ×2 at 0.6667 0.3333 0.5000; neighbours 6 Co at 2.04 Å, 3 Tm at 2.87 Å
Volume 73.1 Å³ per formula unit, formation energy -1.69 eV per formula unit
Same arrangement of atoms: GdNi4B, SmCo4B, LuFe4B, DyNi4B

---

TmCoB4
Space group Pbam (No. 55), 24 atoms in the conventional cell
Cell: a = 5.845 Å, b = 11.319 Å, c = 3.327 Å
Tm ×4 at 0.8719 0.6499 0.0000; neighbours 14 B at 2.54–2.68 Å, 4 Co at 2.95–3.04 Å, 5 Tm at 3.33–3.71 Å
Co ×4 at 0.8649 0.9104 0.0000; neighbours 10 B at 2.17–2.27 Å, 3 Co at 2.57–3.33 Å, 4 Tm at 2.95–3.04 Å
B ×4 at 0.6121 0.5467 0.5000; neighbours 3 B at 1.68–1.72 Å, 4 Co at 2.26–2.27 Å, 2 Tm at 2.54 Å
B ×4 at 0.6377 0.9678 0.5000; neighbours 3 B at 1.71–1.79 Å, 2 Co at 2.23 Å, 4 Tm at 2.64 Å
B ×4 at 0.5224 0.6915 0.5000; neighbours 3 B at 1.72–1.80 Å, 2 Co at 2.22 Å, 4 Tm at 2.60–2.68 Å
B ×4 at 0.7150 0.8151 0.5000; neighbours 3 B at 1.79 Å, 2 Co at 2.17 Å, 4 Tm at 2.64–2.67 Å
Volume 55.0 Å³ per formula unit, formation energy -3.90 eV per formula unit

---

TmCo12B6
Space group R-3m (No. 166), 57 atoms in the conventional cell
Cell: a = 9.361 Å, c = 7.368 Å
Tm ×3 at 0.3333 0.6667 0.6667; neighbours 6 B at 3.00 Å, 18 Co at 3.06–3.22 Å
Co ×18 at 0.3680 0.3680 0.5000; neighbours 4 B at 2.01–2.03 Å, 9 Co at 2.46–3.44 Å, 2 Tm at 3.22 Å
Co ×18 at 0.1791 0.0895 0.6350; neighbours 3 B at 2.10–2.12 Å, 9 Co at 2.46–2.54 Å, 1 Tm at 3.06 Å
B ×18 at 0.7009 0.8504 0.6178; neighbours 7 Co at 2.01–2.12 Å, 1 Tm at 3.00 Å
Volume 186.4 Å³ per formula unit, formation energy -5.43 eV per formula unit
Same arrangement of atoms: DyCo12B6, SmCo12B6, TbCo12B6, YCo12B6